Mixtures of solids and their lowest-energy products at 0 K (computed, machine-learned potential)

MnSe + Ru: no products of lower energy found
DyCl3 + CuCl2: no products of lower energy found
AlCl3 + Ho → Al + HoCl3   -2.66 ± 0.1 eV
9 Pr2Se3 + 8 CuSe → Pr10Se19 + 8 CuPrSe2   -3.10 ± 1.2 eV
LiCl + AuCl3: no products of lower energy found
SmF3 + LaF3: no products of lower energy found
BeBr2 + Al: no products of lower energy found
PrN + Er → Pr + ErN   -0.83 ± 0.3 eV


Na2O + ZrO2 → Na2ZrO3
Formation energies (kcal/mol): Na2O -99; ZrO2 -263; Na2ZrO3 -397.
ΔE = 1×(-397) − 1×(-99) − 1×(-263) = -35 ± 2 kcal/mol

CeI3 + LaI3: no products of lower energy found

2 CuBr2 + Th → 2 Cu + ThBr4
Formation energies (kcal/mol): CuBr2 -29.7; Th 0.0; Cu 0.0; ThBr4 -226.2.
ΔE = 2×(0.0) + 1×(-226.2) − 2×(-29.7) − 1×(0.0) ≈ -167 ± 3 kcal/mol

InF3 + AuF3: no products of lower energy found


Lu2Te3 + RuTe2: no products of lower energy found
AsBr3 + LaBr3: no products of lower energy found
YbCl3 + VCl5: no products of lower energy found
4 Tl2O3 + 24 Pd → 5 Pd3Tl + 3 TlPd3O4   -6.54 ± 0.8 eV
TiI4 + ZnI2: no products of lower energy found
Sm2O3 + La: no products of lower energy found
RbBr + TlBr3: no products of lower energy found
SbBr3 + DyBr3: no products of lower energy found


3 GeBr2 + 2 Bi = 2 Ge + 2 BiBr + GeBr4   -26 ± 20 kJ/mol
LaF3 + TcF4: no products of lower energy found